Relaxed crystal structure (computed, ±0.07 eV per atom)

### ThZr3
Space group P6_3/mmc (No. 194), 8 atoms in the conventional cell
Cell: a = 6.625 Å, c = 5.358 Å
Th ×2 at 0.6667 0.3333 0.2500; neighbours 12 Zr at 3.31–3.35 Å, 6 Th at 4.67 Å
Zr ×6 at 0.3149 0.1575 0.7500; neighbours 8 Zr at 3.13–3.50 Å, 4 Th at 3.31–3.35 Å
Volume 101.8 Å³ per formula unit, formation energy 0.36 eV per formula unit

---

Crystal structures of ThZr3 (±3 kJ/mol)

A) P4/mmm, 100.9 Å³ per formula unit, relative energy 0.9 kJ/mol; a = 3.282 Å, c = 9.365 Å
   Th (0.500, 0.500, 0.000): 8 Th at 3.28–4.64 Å, 10 Zr at 3.43–4.68 Å
   Zr (0.000, 0.000, 0.730): 9 Zr at 3.17–4.31 Å, 4 Th at 3.43 Å
   Zr (0.500, 0.500, 0.500): 12 Zr at 3.17–3.28 Å, 2 Th at 4.68 Å
B) P6_3/mmc, 101.8 Å³ per formula unit, relative energy 2.5 kJ/mol; a = 6.625 Å, c = 5.358 Å
   Th (0.667, 0.333, 0.250): 12 Zr at 3.31–3.35 Å, 6 Th at 4.67 Å
   Zr (0.315, 0.157, 0.750): 8 Zr at 3.13–3.50 Å, 4 Th at 3.31–3.35 Å
C) P-6m2, 101.0 Å³ per formula unit, relative energy 0.0 kJ/mol; a = 3.296 Å, c = 10.737 Å
   Th (0.667, 0.333, 0.000): 6 Th at 3.30 Å, 12 Zr at 3.43–4.76 Å
   Zr (0.667, 0.333, 0.500): 12 Zr at 3.15–3.30 Å
   Zr (0.333, 0.667, 0.266): 9 Zr at 3.15–3.30 Å, 6 Th at 3.43–4.76 Å

---

Relaxed crystal structures (±1.2 kcal/mol per atom)

KTiO2F
Space group Amm2 (No. 38), 10 atoms in the conventional cell
Cell: a = 4.067 Å, b = 5.501 Å, c = 5.553 Å
K ×2 at 0.5000 0.0000 0.0075; neighbours 4 F at 2.69–2.86 Å, 8 O at 2.78–2.87 Å
Ti ×2 at 0.0000 0.0000 0.5312; neighbours 4 O at 1.76–2.16 Å, 2 F at 2.05 Å
O ×4 at 0.0000 0.7546 0.7356; neighbours 2 Ti at 1.76–2.16 Å, 4 K at 2.78–2.87 Å
F ×2 at 0.5000 0.0000 0.4919; neighbours 2 Ti at 2.05 Å, 4 K at 2.69–2.86 Å
Volume 62.1 Å³ per formula unit, formation energy -354 kcal/mol

Ti2ReGa
Space group Fm-3m (No. 225), 16 atoms in the conventional cell
Cell: a = 6.247 Å
Ti ×8 at 0.2500 0.2500 0.7500; neighbours 4 Re at 2.70 Å, 4 Ga at 2.70 Å, 6 Ti at 3.12 Å
Ga ×4 at 0.0000 0.5000 0.0000; neighbours 8 Ti at 2.70 Å, 6 Re at 3.12 Å
Re ×4 at 0.5000 0.5000 0.0000; neighbours 8 Ti at 2.70 Å, 6 Ga at 3.12 Å
Volume 60.9 Å³ per formula unit, formation energy -37 kcal/mol